Crystal structure (computed, ±3 kJ/mol per atom)

RbFeP2O7
Space group P2_1/c (No. 14), 44 atoms in the conventional cell
Cell: a = 7.447 Å, b = 9.968 Å, c = 8.258 Å, β = 105.79 °
Rb ×4; neighbours 11 O at 2.83–3.74 Å
Fe ×4; neighbours 6 O at 1.95–2.01 Å
P ×4; neighbours 4 O at 1.49–1.61 Å
P ×4; neighbours 4 O at 1.51–1.61 Å
O ×4; neighbours 1 P at 1.52 Å, 1 Fe at 2.00 Å, 1 Rb at 2.86 Å
O ×4; neighbours 1 P at 1.52 Å, 1 Fe at 2.01 Å, 2 Rb at 2.90–3.00 Å
O ×4; neighbours 1 P at 1.51 Å, 1 Fe at 2.00 Å, 2 Rb at 3.11–3.74 Å
O ×4; neighbours 1 P at 1.49 Å, 1 Fe at 1.95 Å, 1 Rb at 3.29 Å
O ×4; neighbours 2 P at 1.61 Å, 1 Rb at 3.21 Å
O ×4; neighbours 1 P at 1.52 Å, 1 Fe at 2.00 Å, 2 Rb at 2.83–2.98 Å
O ×4; neighbours 1 P at 1.51 Å, 1 Fe at 2.01 Å, 2 Rb at 3.07–3.18 Å
Volume 147.5 Å³ per formula unit, formation energy -2583 kJ/mol